## LiBi2P3O12 polymorphs (computed, ±7 meV/atom)

a) Pc, 236.7 Å³ per formula unit, energy above the lowest 6 meV/atom; a = 8.668 Å, b = 9.096 Å, c = 14.487 Å, β = 124.0 °
   Li: 4 to 5 O at 1.81–2.09 Å
   Bi: 6 O at 2.03–2.62 Å
   P: 4 O at 1.49–1.58 Å
   O: 1 P at 1.49–1.58 Å, 1 Bi at 2.03–2.62 Å, 0 to 1 Li at 1.81–2.09 Å
b) P-1, 256.0 Å³ per formula unit, energy above the lowest 339 meV/atom; a = 8.033 Å, b = 8.241 Å, c = 8.462 Å, α = 79.2 °, β = 68.5 °, γ = 86.5 °
   Li: 4 O at 1.85–2.05 Å
   Bi: 7 to 8 O at 2.13–2.87 Å
   P: 3 to 4 O at 1.47–1.77 Å
   O: 0 to 1 P at 1.47–1.77 Å, 0 to 2 Bi at 2.13–2.87 Å, 0 to 1 O at 1.47–1.54 Å, 0 to 2 Li at 1.85–2.05 Å
c) P2_1, 235.7 Å³ per formula unit, energy above the lowest 13 meV/atom; a = 8.529 Å, b = 9.009 Å, c = 12.269 Å, β = 90.5 °
   Li: 4 to 6 O at 1.90–2.46 Å
   Bi: 6 O at 2.04–2.59 Å
   P: 4 O at 1.49–1.60 Å
   O: 1 P at 1.49–1.60 Å, 1 Bi at 2.04–2.59 Å, 0 to 1 Li at 1.90–2.46 Å
d) P2_1/c, 241.8 Å³ per formula unit, energy above the lowest 0 meV/atom; a = 8.488 Å, b = 9.208 Å, c = 14.891 Å, β = 123.8 °
   Li: 4 O at 1.90–1.94 Å
   Bi: 6 O at 2.04–2.48 Å
   P: 4 O at 1.51–1.56 Å
   O: 1 P at 1.51–1.56 Å, 1 Bi at 2.04–2.48 Å, 0 to 1 Li at 1.90–1.94 Å
e) P-1, 243.7 Å³ per formula unit, energy above the lowest 1 meV/atom; a = 8.489 Å, b = 8.495 Å, c = 9.105 Å, α = 62.4 °, β = 62.7 °, γ = 61.6 °
   Li: 5 O at 1.88–2.29 Å
   Bi: 6 to 7 O at 2.04–2.90 Å
   P: 4 O at 1.49–1.59 Å
   O: 1 P at 1.49–1.59 Å, 1 to 2 Bi at 2.04–2.90 Å, 0 to 1 Li at 1.88–2.29 Å
f) P1, 245.1 Å³ per formula unit, energy above the lowest 26 meV/atom; a = 8.693 Å, b = 8.731 Å, c = 8.871 Å, α = 61.3 °, β = 61.9 °, γ = 60.8 °
   Li: 4 to 5 O at 1.91–2.33 Å
   Bi: 6 to 7 O at 2.02–2.90 Å
   P: 4 O at 1.48–1.60 Å
   O: 1 P at 1.48–1.60 Å, 0 to 1 Li at 1.91–2.33 Å, 1 to 2 Bi at 2.02–2.90 Å


## LiBi3Br2O4 polymorphs (±1.5 kcal/mol)

1) Cmcm, 185.2 Å³ per formula unit, energy above the lowest 0.0 kcal/mol
   Li: 4 O at 2.05 Å
   Bi: 4 O at 2.25 Å, 4 Br at 3.30 Å
   Bi: 4 O at 2.21–2.24 Å, 4 Br at 3.32–3.41 Å
   Br: 6 Bi at 3.30–3.41 Å
   Br: 6 Bi at 3.31–3.37 Å
   O: 1 Li at 2.05 Å, 3 Bi at 2.21–2.25 Å
2) Amm2, 184.2 Å³ per formula unit, energy above the lowest 0.6 kcal/mol
   Li: 4 O at 2.06 Å
   Bi: 4 O at 2.23 Å, 4 Br at 3.34–3.38 Å
   Bi: 4 O at 2.23 Å, 4 Br at 3.33–3.38 Å
   Bi: 4 O at 2.24 Å, 4 Br at 3.32–3.36 Å
   Br: 6 Bi at 3.34–3.38 Å
   Br: 6 Bi at 3.32–3.38 Å
   O: 1 Li at 2.06 Å, 3 Bi at 2.23 Å


## LiBi3Cl2O4 polymorphs (±6 kJ/mol)

A) Cmcm, 174.9 Å³ per formula unit, energy above the lowest 0.0 kJ/mol
   Li: 4 O at 2.02 Å
   Bi: 4 O at 2.20–2.23 Å, 4 Cl at 3.23–3.33 Å
   Bi: 4 O at 2.24 Å, 4 Cl at 3.18 Å
   Cl: 6 Bi at 3.18–3.33 Å
   Cl: 6 Bi at 3.20–3.28 Å
   O: 1 Li at 2.02 Å, 3 Bi at 2.20–2.24 Å

B) Amm2, 174.3 Å³ per formula unit, energy above the lowest 4.7 kJ/mol
   Li: 4 O at 2.04 Å
   Bi: 4 O at 2.21 Å, 4 Cl at 3.27–3.32 Å
   Bi: 4 O at 2.22 Å, 4 Cl at 3.22–3.28 Å
   Bi: 4 O at 2.23 Å, 4 Cl at 3.20–3.25 Å
   Cl: 6 Bi at 3.25–3.28 Å
   Cl: 6 Bi at 3.20–3.32 Å
   O: 1 Li at 2.04 Å, 3 Bi at 2.21–2.23 Å


## LiBi3I2O4 polymorphs

A) Cmcm, 202.5 Å³ per formula unit, relative energy 0.0 kJ/mol; a = 5.542 Å, b = 13.204 Å, c = 11.068 Å
   Li (0.000, 0.290, 0.750): 4 O at 2.08 Å
   Bi (0.500, 0.159, 0.750): 4 O at 2.26 Å, 4 I at 3.47 Å
   Bi (0.000, 0.166, 0.005): 4 O at 2.23–2.25 Å, 4 I at 3.50–3.55 Å
   I (0.000, 0.002, 0.750): 6 Bi at 3.47–3.55 Å
   I (0.000, 0.500, 0.000): 6 Bi at 3.48–3.53 Å
   O (0.746, 0.245, 0.877): 1 Li at 2.08 Å, 3 Bi at 2.23–2.26 Å
B) Amm2, 201.7 Å³ per formula unit, relative energy 0.8 kJ/mol; a = 5.541 Å, b = 5.547 Å, c = 13.124 Å
   Li (0.000, 0.500, 0.200): 4 O at 2.08 Å
   Bi (0.500, 0.000, 0.160): 4 O at 2.24 Å, 4 I at 3.49–3.55 Å
   Bi (0.500, 0.500, 0.330): 4 O at 2.25 Å, 4 I at 3.49–3.55 Å
   Bi (0.000, 0.000, 0.332): 4 O at 2.26 Å, 4 I at 3.47–3.53 Å
   I (0.000, 0.500, 0.492): 6 Bi at 3.47–3.55 Å
   I (0.500, 0.000, 0.499): 6 Bi at 3.49–3.55 Å
   O (0.747, 0.246, 0.247): 1 Li at 2.08 Å, 3 Bi at 2.24–2.26 Å


## LiBi3O6 polymorphs (±1.5 kcal/mol)

A) P1, 147.6 Å³ per formula unit, relative energy 7.1 kcal/mol
   Li: 4 to 5 O at 1.91–2.44 Å
   Bi: 4 to 6 O at 2.00–2.92 Å
   O: 0 to 1 Li at 1.91–2.44 Å, 2 to 4 Bi at 2.00–2.92 Å

B) P1, 141.7 Å³ per formula unit, relative energy 0.0 kcal/mol
   Li: 4 to 6 O at 1.86–2.29 Å
   Bi: 5 to 7 O at 2.00–2.92 Å
   O: 0 to 1 Li at 1.86–2.29 Å, 3 to 4 Bi at 2.00–2.92 Å


## LiBi9Si6O26 polymorphs (±6 kcal/mol)

a) P-3, 556.1 Å³ per formula unit, energy above the lowest 0.9 kcal/mol
   Li: 6 O at 2.26 Å
   Si: 4 O at 1.60–1.65 Å
   Bi: 6 to 9 O at 2.16–2.84 Å
   O: 0 to 1 Si at 1.60–1.65 Å, 1 to 3 Bi at 2.16–2.84 Å, 0 to 1 Li at 2.26 Å
b) P3, 567.9 Å³ per formula unit, energy above the lowest 0.0 kcal/mol
   Li: 3 O at 2.03 Å
   Si: 4 O at 1.59–1.66 Å
   Bi: 4 to 6 O at 2.11–2.90 Å
   O: 0 to 1 Si at 1.59–1.66 Å, 1 to 3 Bi at 2.11–2.90 Å, 0 to 1 Li at 2.03 Å